# Relaxed crystal structures (calculated, ±0.9 kcal/mol per atom)

Na7MgTa3Si6O24
Space group P3 (No. 143), 123 atoms in the conventional cell
Cell: a = 8.967 Å, c = 21.852 Å
Na ×3 at 0.6340 0.0176 0.2393
Na ×3 at 0.6248 0.6109 0.7428
Na ×3 at 0.3294 0.3457 0.5990
Na ×3 at 0.3296 0.9850 0.1007
Na ×3 at 0.9616 0.2815 0.4070
Na ×1 at 0.0000 0.0000 0.4953
Na ×1 at 0.0000 0.0000 0.0009
Na ×1 at 0.6667 0.3333 0.8300
Na ×1 at 0.6667 0.3333 0.3220
Na ×1 at 0.3333 0.6667 0.1650
Na ×1 at 0.3333 0.6667 0.6670
Mg ×1 at 0.0000 0.0000 0.3560
Mg ×1 at 0.6667 0.3333 0.6875
Mg ×1 at 0.6667 0.3333 0.1848
Ta ×1 at 0.0000 0.0000 0.8600
Ta ×1 at 0.0000 0.0000 0.6456
Ta ×1 at 0.0000 0.0000 0.1481
Ta ×1 at 0.6667 0.3333 0.9752
Ta ×1 at 0.6667 0.3333 0.4773
Ta ×1 at 0.3333 0.6667 0.0174
Ta ×1 at 0.3333 0.6667 0.5196
Ta ×1 at 0.3333 0.6667 0.3096
Ta ×1 at 0.3333 0.6667 0.8127
Si ×3 at 0.2903 0.0000 0.2550
Si ×3 at 0.2874 0.2917 0.7520
Si ×3 at 0.9609 0.3332 0.5843
Si ×3 at 0.9597 0.6266 0.0827
Si ×3 at 0.6266 0.6619 0.9151
Si ×3 at 0.6225 0.9616 0.4167
O ×3 at 0.2005 0.0110 0.3151
O ×3 at 0.1736 0.1808 0.8091
O ×3 at 0.8003 0.9649 0.6905
O ×3 at 0.8024 0.8354 0.1933
O ×3 at 0.8878 0.3828 0.6418
O ×3 at 0.8894 0.5074 0.1412
O ×3 at 0.4747 0.3148 0.0235
O ×3 at 0.4737 0.1548 0.5234
O ×3 at 0.5192 0.6707 0.9733
O ×3 at 0.5012 0.8595 0.4758
O ×3 at 0.1365 0.6378 0.3575
O ×3 at 0.1392 0.4879 0.8544
O ×3 at 0.0305 0.8317 0.4224
O ×3 at 0.0182 0.1856 0.9141
O ×3 at 0.9558 0.1487 0.5874
O ×3 at 0.9612 0.8096 0.0882
O ×3 at 0.7007 0.1678 0.7488
O ×3 at 0.6889 0.5248 0.2460
O ×3 at 0.6417 0.4916 0.9173
O ×3 at 0.6423 0.1528 0.4179
O ×3 at 0.3266 0.4882 0.0756
O ×3 at 0.3189 0.8358 0.5781
O ×3 at 0.3040 0.8216 0.2521
O ×3 at 0.3082 0.4838 0.7506
Volume 507.2 Å³ per formula unit, formation energy -2747 kcal/mol

---

NaClO3
Space group P1 (No. 1), 20 atoms in the conventional cell
Cell: a = 7.271 Å, b = 7.323 Å, c = 10.282 Å, α = 104.45 °, β = 93.14 °, γ = 119.65 °
Na ×1 at 0.1152 0.4585 0.0206
Na ×1 at 0.5418 0.1484 0.0113
Na ×1 at 0.4138 0.3682 0.7682
Na ×1 at 0.8459 0.8807 0.0168
Cl ×1 at 0.1762 0.1210 0.9101
Cl ×1 at 0.7859 0.4716 0.9047
Cl ×1 at 0.4294 0.7271 0.9103
Cl ×1 at 0.8856 0.2485 0.1859
O ×1 at 0.6443 0.4996 0.5827
O ×1 at 0.9478 0.8439 0.3663
O ×1 at 0.1467 0.3239 0.5582
O ×1 at 0.8254 0.6576 0.6052
O ×1 at 0.3668 0.2312 0.2774
O ×1 at 0.5368 0.8863 0.3405
O ×1 at 0.3198 0.8306 0.6000
O ×1 at 0.3653 0.8147 0.2669
O ×1 at 0.4365 0.4237 0.2904
O ×1 at 0.3447 0.0013 0.5897
O ×1 at 0.9670 0.2925 0.5525
O ×1 at 0.9053 0.7709 0.2428
Volume 112.6 Å³ per formula unit, formation energy -91 kcal/mol

---

LiNiOF
Space group P4/nmm (No. 129), 16 atoms in the conventional cell, origin choice 2
Cell: a = 2.908 Å, c = 16.269 Å
Li ×2 at 0.7500 0.7500 0.3189
Li ×2 at 0.2500 0.2500 0.4410
Ni ×2 at 0.7500 0.7500 0.8081
Ni ×2 at 0.2500 0.2500 0.9350
O ×2 at 0.2500 0.2500 0.8065
O ×2 at 0.7500 0.7500 0.9356
F ×2 at 0.2500 0.2500 0.3220
F ×2 at 0.7500 0.7500 0.4401
Volume 34.4 Å³ per formula unit, formation energy -202 kcal/mol

---

Li2UW2O10
Space group P1 (No. 1), 60 atoms in the conventional cell
Cell: a = 7.410 Å, b = 7.883 Å, c = 12.713 Å, α = 90.07 °, β = 90.05 °, γ = 90.11 °
Li ×1 at 0.5019 0.1441 0.4943
Li ×1 at 0.0025 0.1751 0.5050
Li ×1 at 0.5014 0.2924 0.9828
Li ×1 at 0.2572 0.4984 0.9957
Li ×1 at 0.7527 0.4967 0.0118
Li ×1 at 0.0063 0.6978 0.9876
Li ×1 at 0.0065 0.8501 0.4943
Li ×1 at 0.5059 0.8190 0.5047
U ×1 at 0.2544 0.9972 0.0217
U ×1 at 0.7547 0.9969 0.9796
U ×1 at 0.2542 0.4971 0.5214
U ×1 at 0.7542 0.4971 0.4786
W ×1 at 0.5052 0.0334 0.7418
W ×1 at 0.0039 0.0377 0.2558
W ×1 at 0.5039 0.4563 0.2415
W ×1 at 0.0059 0.4629 0.7602
W ×1 at 0.5042 0.5331 0.7600
W ×1 at 0.0045 0.5365 0.2418
W ×1 at 0.5048 0.9552 0.2557
W ×1 at 0.0041 0.9623 0.7420
O ×1 at 0.2544 0.9969 0.2125
O ×1 at 0.2545 0.9989 0.7365
O ×1 at 0.7545 0.9959 0.2651
O ×1 at 0.7545 0.9969 0.7883
O ×1 at 0.0480 0.0210 0.3916
O ×1 at 0.4749 0.0227 0.9012
O ×1 at 0.9744 0.9845 0.1003
O ×1 at 0.5463 0.9838 0.6088
O ×1 at 0.0081 0.2413 0.7642
O ×1 at 0.4982 0.2371 0.2622
O ×1 at 0.2547 0.2318 0.0230
O ×1 at 0.7559 0.2317 0.9776
O ×1 at 0.9997 0.2581 0.2393
O ×1 at 0.5107 0.2552 0.7370
O ×1 at 0.7406 0.2635 0.4788
O ×1 at 0.2668 0.2636 0.5218
O ×1 at 0.4739 0.5076 0.4001
O ×1 at 0.0578 0.5169 0.8921
O ×1 at 0.9729 0.4756 0.6012
O ×1 at 0.5527 0.4617 0.1056
O ×1 at 0.2547 0.4970 0.7119
O ×1 at 0.2539 0.4961 0.2286
O ×1 at 0.7549 0.4992 0.7712
O ×1 at 0.7540 0.4968 0.2859
O ×1 at 0.4526 0.4778 0.8917
O ×1 at 0.9534 0.5313 0.1060
O ×1 at 0.5358 0.5201 0.6013
O ×1 at 0.0341 0.4854 0.4001
O ×1 at 0.2416 0.7306 0.5214
O ×1 at 0.0011 0.7405 0.7376
O ×1 at 0.5078 0.7346 0.2395
O ×1 at 0.7678 0.7306 0.4783
O ×1 at 0.2543 0.7624 0.0223
O ×1 at 0.7534 0.7621 0.9767
O ×1 at 0.0114 0.7558 0.2626
O ×1 at 0.4990 0.7546 0.7647
O ×1 at 0.0342 0.9752 0.9011
O ×1 at 0.9620 0.0104 0.6089
O ×1 at 0.5346 0.0074 0.1003
O ×1 at 0.4611 0.9730 0.3915
Volume 185.7 Å³ per formula unit, formation energy -893 kcal/mol

* * *

# Relaxed crystal structures (±0.05 eV/atom)

### KPdSmO3
Space group C2/m (No. 12), 24 atoms in the conventional cell
Cell: a = 13.042 Å, b = 3.916 Å, c = 7.277 Å, β = 104.66 °
K ×4 at 0.3569 0.0000 0.9363; neighbours 7 O at 2.62–2.92 Å
Sm ×4 at 0.3500 0.0000 0.4218; neighbours 7 O at 2.29–2.53 Å
Pd ×4 at 0.0068 0.0000 0.2767; neighbours 4 O at 1.97–2.06 Å
O ×4 at 0.3304 0.5000 0.6310; neighbours 1 Pd at 2.06 Å, 3 Sm at 2.29–2.53 Å, 2 K at 2.92 Å
O ×4 at 0.3471 0.5000 0.2244; neighbours 1 Pd at 2.02 Å, 2 Sm at 2.42 Å, 3 K at 2.62–2.89 Å
O ×4 at 0.4940 0.0000 0.6925; neighbours 2 Pd at 1.97 Å, 2 Sm at 2.35–2.39 Å, 2 K at 2.82–2.90 Å
Volume 89.9 Å³ per formula unit, formation energy −2.214 eV/atom

### Ba13Si6Sn8As22
Space group I-42m (No. 121), 98 atoms in the conventional cell
Cell: a = 14.395 Å, c = 13.519 Å
Ba ×16 at 0.1259 0.6325 0.9155; neighbours 7 As at 3.21–3.58 Å, 1 Si at 3.45 Å, 3 Sn at 3.53–4.18 Å, 7 Ba at 4.28–5.26 Å
Ba ×8 at 0.1685 0.8315 0.1744; neighbours 7 As at 3.39–3.87 Å, 4 Sn at 3.88–4.35 Å, 2 Si at 3.96 Å, 6 Ba at 4.43–5.26 Å
Ba ×2 at 0.5000 0.5000 0.0000; neighbours 6 As at 3.46–3.81 Å, 8 Sn at 4.03 Å
Si ×8 at 0.4158 0.5842 0.4000; neighbours 4 As at 2.35 Å, 2 Ba at 3.96 Å
Si ×4 at 0.0000 0.5000 0.2500; neighbours 4 As at 2.36 Å, 4 Ba at 3.45 Å
Sn ×16 at 0.2730 0.5484 0.1664; neighbours 3 As at 2.71 Å, 6 Ba at 3.53–4.35 Å
As ×16 at 0.0927 0.6021 0.1551; neighbours 1 Si at 2.36 Å, 1 Sn at 2.71 Å, 5 Ba at 3.30–3.58 Å
As ×8 at 0.1875 0.0000 0.0000; neighbours 2 Si at 2.35 Å, 4 Ba at 3.36–3.39 Å
As ×8 at 0.3207 0.6793 0.3012; neighbours 1 Si at 2.35 Å, 2 Sn at 2.71 Å, 3 Ba at 3.21–3.54 Å
As ×8 at 0.3309 0.6691 0.0251; neighbours 2 Sn at 2.71 Å, 4 Ba at 3.34–3.87 Å
As ×4 at 0.5000 0.5000 0.7184; neighbours 2 Si at 2.35 Å, 3 Ba at 3.48–3.81 Å
Volume 1400.7 Å³ per formula unit, formation energy −0.821 eV/atom

### Ba2MgHoNbO6
Space group P1 (No. 1), 11 atoms in the conventional cell
Cell: a = 5.465 Å, b = 5.967 Å, c = 6.655 Å, α = 68.13 °, β = 71.35 °, γ = 67.43 °
Ba ×1 at 0.2283 0.2799 0.2244; neighbours 7 O at 2.55–3.08 Å
Ba ×1 at 0.7817 0.8549 0.5123; neighbours 8 O at 2.55–3.53 Å
Ho ×1 at 0.4239 0.4385 0.6350; neighbours 5 O at 2.17–2.52 Å
Mg ×1 at 0.5740 0.6915 0.1242; neighbours 5 O at 1.99–2.49 Å
Nb ×1 at 0.0409 0.9494 0.8802; neighbours 4 O at 1.90–2.00 Å
O ×1 at 0.9079 0.7330 0.1530; neighbours 1 Nb at 1.90 Å, 1 Mg at 2.01 Å, 2 Ba at 2.56 Å
O ×1 at 0.6601 0.0851 0.8477; neighbours 1 Nb at 1.97 Å, 1 Ho at 2.23 Å, 1 Mg at 2.49 Å, 2 Ba at 2.82–3.08 Å
O ×1 at 0.3250 0.8022 0.3848; neighbours 1 Mg at 1.99 Å, 1 Ho at 2.18 Å, 3 Ba at 2.55–3.03 Å
O ×1 at 0.6508 0.3320 0.3343; neighbours 1 Mg at 2.05 Å, 1 Ho at 2.17 Å, 3 Ba at 2.55–2.92 Å
O ×1 at 0.1288 0.2603 0.6637; neighbours 1 Nb at 2.00 Å, 1 Ho at 2.18 Å, 3 Ba at 2.76–3.53 Å
O ×1 at 0.4037 0.6878 0.8758; neighbours 1 Nb at 2.00 Å, 1 Mg at 2.15 Å, 1 Ho at 2.52 Å, 2 Ba at 2.78–2.90 Å
Volume 182.0 Å³ per formula unit, formation energy −2.901 eV/atom

### Mg3MoN4
Space group P-1 (No. 2), 16 atoms in the conventional cell
Cell: a = 5.282 Å, b = 6.086 Å, c = 6.150 Å, α = 60.36 °, β = 88.82 °, γ = 72.96 °
Mg ×2 at 0.7613 0.9989 0.6219; neighbours 6 N at 2.15–2.28 Å
Mg ×2 at 0.2511 0.5036 0.8618; neighbours 6 N at 2.14–2.27 Å
Mg ×2 at 0.7346 0.9895 0.1471; neighbours 6 N at 2.14–2.26 Å
Mo ×2 at 0.2420 0.5340 0.3172; neighbours 6 N at 1.85–2.52 Å
N ×2 at 1.0000 0.7286 0.4992; neighbours 4 Mg at 2.14–2.20 Å, 2 Mo at 2.16–2.19 Å
N ×2 at 0.4769 0.2644 0.2613; neighbours 1 Mo at 1.92 Å, 5 Mg at 2.16–2.27 Å
N ×2 at 0.5237 0.2569 0.7472; neighbours 2 Mo at 1.93–2.52 Å, 4 Mg at 2.14–2.24 Å
N ×2 at 0.9878 0.2597 0.9855; neighbours 1 Mo at 1.85 Å, 5 Mg at 2.18–2.28 Å
Volume 81.2 Å³ per formula unit, formation energy −0.790 eV/atom

### Fe3TiO6
Space group R3 (No. 146), 150 atoms in the conventional cell
Cell: a = 5.039 Å, c = 68.824 Å
Ti ×3 at 0.3333 0.6667 0.8958; neighbours 6 O at 1.86–2.11 Å
Ti ×3 at 0.6667 0.3333 0.9628; neighbours 6 O at 1.89–2.07 Å
Ti ×3 at 0.3333 0.6667 0.6959; neighbours 6 O at 1.88–2.08 Å
Ti ×3 at 0.6667 0.3333 0.7623; neighbours 6 O at 1.87–2.09 Å
Ti ×3 at 0.3333 0.6667 0.8375; neighbours 6 O at 1.86–2.10 Å
Fe ×3 at 0.0000 0.0000 0.8288; neighbours 6 O at 1.96–2.10 Å
Fe ×3 at 0.3333 0.6667 0.9374; neighbours 6 O at 2.01–2.08 Å
Fe ×3 at 0.0000 0.0000 0.6708; neighbours 6 O at 2.03–2.12 Å
Fe ×3 at 0.3333 0.6667 0.7372; neighbours 6 O at 2.04–2.11 Å
Fe ×3 at 0.3333 0.6667 0.7955; neighbours 6 O at 1.96–2.09 Å
Fe ×3 at 0.6667 0.3333 0.8043; neighbours 6 O at 1.95–2.11 Å
Fe ×3 at 0.6667 0.3333 0.8630; neighbours 6 O at 2.04–2.14 Å
Fe ×3 at 0.0000 0.0000 0.8703; neighbours 6 O at 2.04–2.14 Å
Fe ×3 at 0.6667 0.3333 0.9045; neighbours 6 O at 1.96–2.10 Å
Fe ×3 at 0.0000 0.0000 0.9290; neighbours 6 O at 1.95–2.14 Å
Fe ×3 at 0.0000 0.0000 0.9712; neighbours 6 O at 1.94–2.12 Å
Fe ×3 at 0.3333 0.6667 0.9958; neighbours 6 O at 1.96–2.12 Å
Fe ×3 at 0.6667 0.3333 0.7045; neighbours 6 O at 1.94–2.11 Å
Fe ×3 at 0.0000 0.0000 0.7290; neighbours 6 O at 1.95–2.13 Å
Fe ×3 at 0.0000 0.0000 0.7712; neighbours 6 O at 1.95–2.11 Å
O ×9 at 0.9859 0.3509 0.8841; neighbours 1 Ti at 1.86 Å, 3 Fe at 2.04–2.14 Å
O ×9 at 0.6977 0.6821 0.9503; neighbours 1 Ti at 1.89 Å, 3 Fe at 2.01–2.14 Å
O ×9 at 0.6635 0.0270 0.9829; neighbours 3 Fe at 1.94–2.12 Å, 1 Ti at 2.07 Å
O ×9 at 0.3704 0.0157 0.6835; neighbours 1 Ti at 1.88 Å, 3 Fe at 2.03–2.12 Å
O ×9 at 0.3301 0.3593 0.7162; neighbours 3 Fe at 1.94–2.11 Å, 1 Ti at 2.08 Å
O ×9 at 0.9794 0.2961 0.7503; neighbours 1 Ti at 1.87 Å, 3 Fe at 2.04–2.13 Å
O ×9 at 0.9690 0.6346 0.7831; neighbours 3 Fe at 1.95–2.11 Å, 1 Ti at 2.09 Å
O ×9 at 0.3326 0.9687 0.8164; neighbours 3 Fe at 1.95–2.09 Å, 1 Ti at 2.10 Å
O ×9 at 0.6807 0.9825 0.8492; neighbours 1 Ti at 1.86 Å, 3 Fe at 2.04–2.14 Å
O ×9 at 0.0305 0.6671 0.9169; neighbours 3 Fe at 1.95–2.08 Å, 1 Ti at 2.11 Å
Volume 100.9 Å³ per formula unit, formation energy −2.141 eV/atom

### Sr3GaO4F
Space group I4/mcm (No. 140), 36 atoms in the conventional cell
Cell: a = 6.731 Å, c = 11.327 Å
Sr ×8 at 0.8338 0.3338 0.0000; neighbours 6 O at 2.41–2.68 Å, 2 F at 2.51 Å
Sr ×4 at 0.5000 0.5000 0.2500; neighbours 2 F at 2.83 Å, 8 O at 2.83 Å
Ga ×4 at 0.5000 0.0000 0.2500; neighbours 4 O at 1.85 Å
O ×16 at 0.3519 0.8519 0.1445; neighbours 1 Ga at 1.85 Å, 5 Sr at 2.41–2.83 Å
F ×4 at 0.0000 0.0000 0.0000; neighbours 6 Sr at 2.51–2.83 Å
Volume 128.3 Å³ per formula unit, formation energy −3.132 eV/atom
Same arrangement of atoms: Ba3InSe4Cl, Ba3InS4Cl, Sr3AlO4F

### Pr2AlGe6
Space group C2/m (No. 12), 36 atoms in the conventional cell
Cell: a = 8.286 Å, b = 8.636 Å, c = 10.657 Å, β = 101.46 °
Pr ×8 at 0.5858 0.2521 0.8371; neighbours 10 Ge at 3.09–3.38 Å, 2 Al at 3.31–3.34 Å, 6 Pr at 3.96–4.35 Å
Al ×4 at 0.8008 0.0000 0.6974; neighbours 5 Ge at 2.51–2.63 Å, 4 Pr at 3.31–3.34 Å
Ge ×4 at 0.1470 0.0000 0.0619; neighbours 1 Al at 2.51 Å, 2 Ge at 2.53–2.58 Å, 6 Pr at 3.14–3.21 Å
Ge ×4 at 0.3616 0.0000 0.9161; neighbours 2 Ge at 2.58–2.61 Å, 6 Pr at 3.09–3.38 Å
Ge ×8 at 0.2797 0.7871 0.6144; neighbours 3 Ge at 2.47–2.53 Å, 1 Al at 2.63 Å, 2 Pr at 3.13 Å
Ge ×4 at 0.0698 0.0000 0.6142; neighbours 3 Ge at 2.48–2.53 Å, 1 Al at 2.56 Å, 2 Pr at 3.18 Å
Ge ×4 at 0.4894 0.0000 0.6147; neighbours 3 Ge at 2.49–2.53 Å, 1 Al at 2.56 Å, 2 Pr at 3.20 Å
Volume 186.8 Å³ per formula unit, formation energy −0.538 eV/atom

### Li2YbSn
Space group Fm-3m (No. 225), 16 atoms in the conventional cell
Cell: a = 6.853 Å
Li ×8 at 0.2500 0.7500 0.2500; neighbours 4 Sn at 2.97 Å, 4 Yb at 2.97 Å
Yb ×4 at 0.0000 0.5000 0.0000; neighbours 8 Li at 2.97 Å, 6 Sn at 3.43 Å
Sn ×4 at 0.0000 0.0000 0.0000; neighbours 8 Li at 2.97 Å, 6 Yb at 3.43 Å
Volume 80.5 Å³ per formula unit, formation energy −0.534 eV/atom
Same arrangement of atoms: PmYAl2, CaCeZn2, BaCaHg2, Li2CaTl